Crystal structures (calculated, machine-learned potential, ±0.7 kcal/mol per atom)

### Li2PbO3
Space group P1 (No. 1), 24 atoms in the conventional cell
Cell: a = 5.591 Å, b = 6.851 Å, c = 6.954 Å, α = 83.90 °, β = 85.61 °, γ = 85.50 °
Li ×1 at 0.9391 0.8193 0.7325; neighbours 4 O at 1.93–2.44 Å
Li ×1 at 0.5195 0.3177 0.1507; neighbours 5 O at 2.03–2.35 Å
Li ×1 at 0.5225 0.0026 0.4927; neighbours 5 O at 2.04–2.35 Å
Li ×1 at 0.2773 0.0309 0.8628; neighbours 3 O at 1.98–2.00 Å
Li ×1 at 0.0511 0.4765 0.0058; neighbours 5 O at 2.07–2.42 Å
Li ×1 at 0.4835 0.6804 0.8545; neighbours 5 O at 2.04–2.39 Å
Li ×1 at 0.0422 0.1680 0.2961; neighbours 5 O at 2.02–2.37 Å
Li ×1 at 0.7172 0.9640 0.1187; neighbours 4 O at 2.01–2.48 Å
Pb ×1 at 0.7471 0.5901 0.3995; neighbours 6 O at 2.08–2.21 Å
Pb ×1 at 0.7507 0.2283 0.7783; neighbours 6 O at 2.06–2.31 Å
Pb ×1 at 0.2427 0.7842 0.2238; neighbours 6 O at 2.06–2.34 Å
Pb ×1 at 0.2490 0.4127 0.5919; neighbours 6 O at 2.10–2.22 Å
O ×1 at 0.8590 0.2270 0.0547; neighbours 4 Li at 2.02–2.07 Å, 1 Pb at 2.06 Å
O ×1 at 0.6158 0.9552 0.7796; neighbours 5 Li at 1.98–2.48 Å, 1 Pb at 2.07 Å
O ×1 at 0.8891 0.5355 0.6900; neighbours 2 Li at 2.04–2.42 Å, 3 Pb at 2.21–2.31 Å
O ×1 at 0.6048 0.3015 0.4774; neighbours 2 Li at 2.12–2.35 Å, 3 Pb at 2.19–2.30 Å
O ×1 at 0.8894 0.8694 0.3588; neighbours 3 Li at 2.01–2.35 Å, 2 Pb at 2.11–2.19 Å
O ×1 at 0.5818 0.6238 0.1381; neighbours 2 Li at 2.08–2.14 Å, 2 Pb at 2.08–2.19 Å
O ×1 at 0.3985 0.3795 0.8630; neighbours 2 Pb at 2.10–2.22 Å, 3 Li at 2.15–2.20 Å
O ×1 at 0.0966 0.1392 0.6328; neighbours 3 Li at 2.00–2.44 Å, 2 Pb at 2.10–2.19 Å
O ×1 at 0.3923 0.6986 0.5224; neighbours 3 Pb at 2.17–2.30 Å, 2 Li at 2.24–2.39 Å
O ×1 at 0.1037 0.4695 0.3021; neighbours 2 Li at 2.10–2.13 Å, 3 Pb at 2.18–2.34 Å
O ×1 at 0.3839 0.0520 0.2278; neighbours 4 Li at 2.03–2.05 Å, 1 Pb at 2.06 Å
O ×1 at 0.1433 0.7740 0.9460; neighbours 4 Li at 1.93–2.13 Å, 1 Pb at 2.06 Å
Volume 65.9 Å³ per formula unit, formation energy -217 kcal/mol

### Li2PbO3
Space group C2/c (No. 15), 24 atoms in the conventional cell
Cell: a = 5.354 Å, b = 9.220 Å, c = 5.415 Å, β = 110.44 °
Li ×4 at 0.5000 0.2436 0.7500; neighbours 6 O at 2.16–2.25 Å
Li ×4 at 0.5000 0.9188 0.7500; neighbours 6 O at 2.13–2.29 Å
Pb ×4 at 0.5000 0.4103 0.2500; neighbours 6 O at 2.13–2.19 Å
O ×4 at 0.2500 0.2500 0.0000; neighbours 2 Pb at 2.13 Å, 4 Li at 2.19–2.21 Å
O ×8 at 0.7588 0.0793 0.9903; neighbours 4 Li at 2.13–2.29 Å, 2 Pb at 2.13–2.19 Å
Volume 62.6 Å³ per formula unit, formation energy -224 kcal/mol

### Li4PbO4
Space group Cmcm (No. 63), 36 atoms in the conventional cell
Cell: a = 8.268 Å, b = 7.199 Å, c = 6.492 Å
Li ×8 at 0.6542 0.5000 0.5000; neighbours 4 O at 1.92–1.96 Å
Li ×8 at 0.1456 0.7426 0.2500; neighbours 4 O at 1.95–2.05 Å
Pb ×4 at 0.0000 0.6451 0.7500; neighbours 4 O at 2.05 Å
O ×8 at 0.2222 0.4841 0.2500; neighbours 4 Li at 1.92–2.05 Å, 1 Pb at 2.06 Å
O ×8 at 0.0000 0.7940 0.0200; neighbours 4 Li at 1.95 Å, 1 Pb at 2.05 Å
Volume 96.6 Å³ per formula unit, formation energy -373 kcal/mol

### LiPbRuO3
Space group Cm (No. 8), 12 atoms in the conventional cell
Cell: a = 10.284 Å, b = 3.860 Å, c = 3.890 Å, β = 105.90 °
Li ×2 at 0.8518 0.0000 0.4911; neighbours 5 O at 1.95–2.35 Å
Ru ×2 at 0.9639 0.5000 0.1048; neighbours 5 O at 1.93–2.09 Å
Pb ×2 at 0.6667 0.5000 0.7808; neighbours 5 O at 2.34–2.91 Å
O ×2 at 0.9534 0.0000 0.1105; neighbours 2 Ru at 1.93 Å, 2 Li at 2.03–2.35 Å, 2 Pb at 2.83–2.91 Å
O ×2 at 0.9070 0.5000 0.5802; neighbours 2 Ru at 1.96–2.09 Å, 2 Li at 2.01 Å, 1 Pb at 2.79 Å
O ×2 at 0.1571 0.5000 0.4326; neighbours 1 Li at 1.95 Å, 1 Ru at 2.05 Å, 2 Pb at 2.34 Å
Volume 74.3 Å³ per formula unit, formation energy -146 kcal/mol

### LiPbRuO3
Space group R3m (No. 160), 18 atoms in the conventional cell
Cell: a = 5.569 Å, c = 7.925 Å
Li ×3 at 0.3333 0.6667 0.8991; neighbours 3 O at 1.92 Å
Ru ×3 at 0.3333 0.6667 0.1933; neighbours 6 O at 2.08 Å
Pb ×3 at 0.3333 0.6667 0.5717; neighbours 9 O at 2.30–2.95 Å
O ×9 at 0.5013 0.4987 0.0287; neighbours 1 Li at 1.92 Å, 2 Ru at 2.08 Å, 3 Pb at 2.30–2.95 Å
Volume 70.9 Å³ per formula unit, formation energy -137 kcal/mol

### Li2PbTi6O14
Space group Cmce (No. 64), 184 atoms in the conventional cell
Cell: a = 16.575 Å, b = 11.077 Å, c = 11.438 Å
Li ×16 at 0.3139 0.2447 0.1235; neighbours 4 O at 1.96–2.05 Å
Ti ×16 at 0.6072 0.8822 0.1163; neighbours 6 O at 1.81–2.15 Å, 1 Ti at 2.90 Å
Ti ×8 at 0.7500 0.5079 0.7500; neighbours 6 O at 1.92–1.96 Å, 2 Ti at 2.86 Å
Ti ×16 at 0.3911 0.8786 0.6371; neighbours 6 O at 1.84–2.10 Å, 1 Ti at 2.90 Å
Ti ×8 at 0.2570 0.5000 0.0000; neighbours 6 O at 1.86–2.04 Å, 2 Ti at 2.86 Å
Pb ×8 at 0.5000 0.3410 0.1163; neighbours 7 O at 2.52–3.02 Å
O ×16 at 0.3917 0.7489 0.7380; neighbours 2 Ti at 1.84–2.01 Å, 1 Li at 2.04 Å, 1 Pb at 2.65 Å
O ×16 at 0.3925 0.2469 0.4854; neighbours 2 Ti at 1.90–1.97 Å, 1 Li at 2.05 Å, 1 Pb at 2.52 Å
O ×16 at 0.7367 0.3815 0.3778; neighbours 3 Ti at 1.92–2.15 Å, 1 Li at 1.98 Å
O ×16 at 0.2341 0.3860 0.6282; neighbours 3 Ti at 1.94–2.08 Å, 1 Li at 1.96 Å
O ×16 at 0.3674 0.4951 0.2504; neighbours 3 Ti at 1.95–2.02 Å
O ×8 at 0.5000 0.4122 0.3712; neighbours 2 Ti at 1.81 Å, 1 Pb at 3.02 Å
O ×8 at 0.8658 0.5000 0.0000; neighbours 3 Ti at 1.92–2.04 Å
O ×8 at 0.5000 0.4193 0.8793; neighbours 2 Ti at 1.87 Å, 2 Pb at 2.66–2.85 Å
O ×8 at 0.8692 0.5000 0.5000; neighbours 3 Ti at 1.86–2.10 Å
Volume 262.5 Å³ per formula unit, formation energy -1593 kcal/mol

### Li2PdO3
Space group P1 (No. 1), 72 atoms in the conventional cell
Cell: a = 5.071 Å, b = 5.105 Å, c = 25.440 Å, α = 85.26 °, β = 86.48 °, γ = 79.33 °
Li: neighbours 5 to 6 O at 1.88–2.43 Å
Pd: neighbours 6 O at 1.94–2.09 Å
O: neighbours 1 to 3 Pd at 1.94–2.09 Å, 2 to 5 Li at 1.88–2.43 Å
Volume 53.7 Å³ per formula unit, formation energy -194 kcal/mol

### LiPd5O6
Space group P-1 (No. 2), 12 atoms in the conventional cell
Cell: a = 4.176 Å, b = 6.068 Å, c = 6.559 Å, α = 64.78 °, β = 73.38 °, γ = 70.61 °
Li ×1 at 0.0000 0.5000 0.0000; neighbours 4 O at 1.95 Å
Pd ×1 at 0.0000 0.0000 0.5000; neighbours 4 O at 2.00 Å
Pd ×2 at 0.6732 0.4996 0.6717; neighbours 4 O at 1.97–2.02 Å
Pd ×2 at 0.3309 0.9979 0.8339; neighbours 4 O at 1.99–2.01 Å
O ×2 at 0.0772 0.7518 0.0781; neighbours 1 Li at 1.95 Å, 3 Pd at 1.97–2.00 Å
O ×2 at 0.7535 0.7513 0.7544; neighbours 1 Li at 1.95 Å, 3 Pd at 1.97–2.01 Å
O ×2 at 0.5835 0.2474 0.5838; neighbours 4 Pd at 2.00–2.02 Å
Volume 139.8 Å³ per formula unit, formation energy -215 kcal/mol